Relaxed crystal structure (computed, machine-learned potential, ±0.03 eV/atom)

### MgCoTiP3O12
Space group R3c (No. 161), 108 atoms in the conventional cell
Cell: a = 8.499 Å, c = 20.280 Å
Mg ×6 at 0.3333 0.6667 0.6698; neighbours 6 O at 2.09–2.15 Å
Ti ×6 at 0.3333 0.6667 0.5226; neighbours 6 O at 1.85–2.04 Å
Co ×6 at 0.3333 0.6667 0.3114; neighbours 6 O at 1.89–2.05 Å
P ×18 at 0.7049 0.0012 0.2491; neighbours 4 O at 1.50–1.55 Å
O ×18 at 0.5366 0.6807 0.3545; neighbours 1 P at 1.50 Å, 1 Co at 1.89 Å
O ×18 at 0.6851 0.1705 0.2591; neighbours 1 P at 1.54 Å, 1 Ti at 2.04 Å, 1 Mg at 2.15 Å
O ×18 at 0.5174 0.8332 0.2421; neighbours 1 P at 1.52 Å, 1 Co at 2.05 Å, 1 Mg at 2.09 Å
O ×18 at 0.3367 0.8574 0.4774; neighbours 1 P at 1.55 Å, 1 Ti at 1.85 Å
Volume 211.5 Å³ per formula unit, formation energy -2.563 eV/atom